Reaction energies between solids at 0 K (calculated)

Na2Te + ZnI2 -> 2 NaI + ZnTe   -158 ± 17 kJ/mol
2 Li3N + 3 MgSe -> 3 Li2Se + Mg3N2   -483 ± 50 kJ/mol
Zn3N2 + Y2O3 -> 3 ZnO + 2 YN   146 ± 30 kJ/mol

* * *

Cs2Te + BeO = Cs2O + BeTe
Formation energies (kJ/mol): Cs2Te -354.6; BeO -610.8; Cs2O -339.2; BeTe -107.8.
ΔE = 1×(-339.2) + 1×(-107.8) − 1×(-354.6) − 1×(-610.8) ≈ 518 ± 14 kJ/mol

3 ZnSe + 2 ScCl3 = 3 ZnCl2 + Sc2Se3
Formation energies (kJ/mol): ZnSe -178; ScCl3 -951; ZnCl2 -420; Sc2Se3 -950.
ΔE = 3×(-420) + 1×(-950) − 3×(-178) − 2×(-951) = 226 ± 40 kJ/mol

Sr3N2 + 2 GaI3 = 3 SrI2 + 2 GaN
Formation energies (kJ/mol): Sr3N2 -286; GaI3 -225; SrI2 -568; GaN -132.
ΔE = 3×(-568) + 2×(-132) − 1×(-286) − 2×(-225) = -1232 ± 40 kJ/mol

2 Lu2O3 + 3 ZrSe2 = 2 Lu2Se3 + 3 ZrO2
Formation energies (kJ/mol): Lu2O3 -1917.4; ZrSe2 -440.3; Lu2Se3 -1022.5; ZrO2 -1099.8.
ΔE = 2×(-1022.5) + 3×(-1099.8) − 2×(-1917.4) − 3×(-440.3) ≈ -189 ± 60 kJ/mol

2 BeTe + HfCl4 = 2 BeCl2 + HfTe2
Formation energies (kJ/mol): BeTe -108; HfCl4 -1003; BeCl2 -501; HfTe2 -287.
ΔE = 2×(-501) + 1×(-287) − 2×(-108) − 1×(-1003) = -70 ± 30 kJ/mol

3 BaF2 + 2 ScBr3 = 3 BaBr2 + 2 ScF3
Formation energies (kJ/mol): BaF2 -1213.9; ScBr3 -711.1; BaBr2 -747.5; ScF3 -1652.7.
ΔE = 3×(-747.5) + 2×(-1652.7) − 3×(-1213.9) − 2×(-711.1) ≈ -484 ± 12 kJ/mol

2 K3N + 3 CaI2 = 6 KI + Ca3N2
Formation energies (kJ/mol): K3N 186.0; CaI2 -537.3; KI -328.7; Ca3N2 -406.8.
ΔE = 6×(-328.7) + 1×(-406.8) − 2×(186.0) − 3×(-537.3) ≈ -1139 ± 60 kJ/mol

2 Y2Se3 + 3 HfCl4 = 4 YCl3 + 3 HfSe2
Formation energies (kJ/mol): Y2Se3 -1059.7; HfCl4 -1003.1; YCl3 -1017.9; HfSe2 -444.5.
ΔE = 4×(-1017.9) + 3×(-444.5) − 2×(-1059.7) − 3×(-1003.1) ≈ -276 ± 70 kJ/mol

3 RbI + YBr3 = 3 RbBr + YI3
Formation energies (kJ/mol): RbI -333.5; YBr3 -834.0; RbBr -388.6; YI3 -631.4.
ΔE = 3×(-388.6) + 1×(-631.4) − 3×(-333.5) − 1×(-834.0) ≈ 37 ± 7 kJ/mol

2 Li3N + 3 CaI2 = 6 LiI + Ca3N2
Formation energies (kJ/mol): Li3N -168; CaI2 -537; LiI -272; Ca3N2 -407.
ΔE = 6×(-272) + 1×(-407) − 2×(-168) − 3×(-537) = -92 ± 60 kJ/mol

* * *

2 AlBr3 + Nd2Se3 → Al2Se3 + 2 NdBr3
Formation energies (kcal/mol): AlBr3 -119; Nd2Se3 -254; Al2Se3 -122; NdBr3 -201.
ΔE = 1×(-122) + 2×(-201) − 2×(-119) − 1×(-254) = -32 ± 9 kcal/mol

Na2O + BaI2 → 2 NaI + BaO
Formation energies (kcal/mol): Na2O -98.9; BaI2 -145.8; NaI -69.3; BaO -132.1.
ΔE = 2×(-69.3) + 1×(-132.1) − 1×(-98.9) − 1×(-145.8) ≈ -26 ± 2 kcal/mol